Crystal structures (computed, ±5 kJ/mol per atom)

### ZnCrO2
Space group P1 (No. 1), 16 atoms in the conventional cell
Cell: a = 2.974 Å, b = 7.847 Å, c = 7.863 Å, α = 103.42 °, β = 100.83 °, γ = 92.83 °
Zn ×1 at 0.8950 0.8280 0.1123
Zn ×1 at 0.2852 0.0707 0.8419
Zn ×1 at 0.9959 0.1687 0.1987
Zn ×1 at 0.8007 0.4185 0.4078
Cr ×1 at 0.9147 0.4560 0.0882
Cr ×1 at 0.6156 0.7691 0.4811
Cr ×1 at 0.3932 0.1254 0.5085
Cr ×1 at 0.2479 0.5059 0.7689
O ×1 at 0.6564 0.3686 0.6306
O ×1 at 0.4038 0.9993 0.0702
O ×1 at 0.1485 0.6464 0.5754
O ×1 at 0.5081 0.5762 0.2503
O ×1 at 0.3206 0.3368 0.9322
O ×1 at 0.0851 0.8856 0.3739
O ×1 at 0.8361 0.6283 0.9192
O ×1 at 0.7005 0.9907 0.6802
Volume 43.6 Å³ per formula unit, formation energy -664 kJ/mol

### AlGa3N4
Space group P-43m (No. 215), 8 atoms in the conventional cell
Cell: a = 4.461 Å
Al ×1 at 0.0000 0.0000 0.0000
Ga ×3 at 0.5000 0.5000 0.0000
N ×4 at 0.7554 0.7554 0.2446
Volume 88.8 Å³ per formula unit, formation energy -698 kJ/mol
Same arrangement of atoms: Zn3CdS4, ZnCd3S4, Zn3CdSe4, CdHg3Te4

### Na7Zn3GaSi4O16
Space group Pc (No. 7), 62 atoms in the conventional cell
Cell: a = 5.142 Å, b = 10.242 Å, c = 14.993 Å, β = 90.38 °
Na ×2 at 0.0587 0.7740 0.4438
Na ×2 at 0.0716 0.9848 0.3083
Na ×2 at 0.3971 0.4053 0.1382
Na ×2 at 0.5247 0.7442 0.0761
Na ×2 at 0.5295 0.0324 0.1657
Na ×2 at 0.9046 0.4531 0.3036
Na ×2 at 0.9597 0.7384 0.9383
Zn ×2 at 0.0503 0.9603 0.0604
Zn ×2 at 0.9417 0.4781 0.0580
Zn ×2 at 0.9602 0.7827 0.6777
Ga ×2 at 0.0527 0.2889 0.6924
Si ×2 at 0.4328 0.4787 0.4326
Si ×2 at 0.4360 0.2366 0.3100
Si ×2 at 0.5640 0.2596 0.8181
Si ×2 at 0.5731 0.9922 0.4329
O ×2 at 0.0391 0.5381 0.1787
O ×2 at 0.0537 0.3038 0.0736
O ×2 at 0.1237 0.4740 0.4399
O ×2 at 0.1292 0.2540 0.2997
O ×2 at 0.3902 0.7649 0.2298
O ×2 at 0.4264 0.9640 0.0213
O ×2 at 0.4747 0.8462 0.3957
O ×2 at 0.4924 0.0869 0.3476
O ×2 at 0.5258 0.4053 0.8617
O ×2 at 0.5463 0.3403 0.3867
O ×2 at 0.5793 0.5188 0.0267
O ×2 at 0.5954 0.2553 0.2206
O ×2 at 0.8685 0.7626 0.2966
O ×2 at 0.8836 0.9936 0.4440
O ×2 at 0.9799 0.7756 0.0828
O ×2 at 0.9921 0.9675 0.6724
Volume 394.8 Å³ per formula unit, formation energy -7265 kJ/mol

### CoZn13
Space group C2/m (No. 12), 28 atoms in the conventional cell
Cell: a = 10.770 Å, b = 7.480 Å, c = 5.051 Å, β = 101.09 °
Zn ×2 at 0.5000 0.5000 0.0000
Zn ×4 at 0.1129 0.5000 0.9296
Zn ×4 at 0.7197 0.5000 0.3678
Zn ×8 at 0.0779 0.7026 0.3209
Zn ×8 at 0.1761 0.8209 0.8015
Co ×2 at 0.0000 0.0000 0.5000
Volume 199.6 Å³ per formula unit, formation energy -80 kJ/mol